## Crystal structure (computed, from a machine-learned potential, ±3 kJ/mol per atom)

### PrO2
Space group Fm-3m (No. 225), 12 atoms in the conventional cell
Cell: a = 5.354 Å
Pr ×4; neighbours 8 O at 2.32 Å
O ×8; neighbours 4 Pr at 2.32 Å
Volume 38.4 Å³ per formula unit, formation energy -954 kJ/mol
Same arrangement of atoms: TbH2, Al2Sn, MgH2, CeO2